## Crystal structures (calculated, from a machine-learned potential, ±5 kJ/mol per atom)

### MoSn3
Space group Imm2 (No. 44), 8 atoms in the conventional cell
Cell: a = 3.555 Å, b = 8.003 Å, c = 6.239 Å
Sn ×4 at 0.0000 0.6891 0.4130
Sn ×2 at 0.5000 0.0000 0.5021
Mo ×2 at 0.0000 0.0000 0.1723
Volume 88.8 Å³ per formula unit, formation energy 29 kJ/mol

### Mo3Sn
Space group Pm-3n (No. 223), 8 atoms in the conventional cell
Cell: a = 5.077 Å
Sn ×2 at 0.5000 0.5000 0.5000
Mo ×6 at 0.7500 0.5000 0.0000
Volume 65.4 Å³ per formula unit, formation energy -5 kJ/mol